Crystal structures (computed, ±5 kJ/mol per atom)

### La2Rh9B6
Space group P6/mmm (No. 191), 17 atoms in the conventional cell
Cell: a = 5.629 Å, c = 8.490 Å
La ×2 at 0.0000 0.0000 0.7117; neighbours 12 Rh at 3.01–3.34 Å, 6 B at 3.27 Å, 2 La at 3.60–4.89 Å
B ×2 at 0.6667 0.3333 0.0000; neighbours 6 Rh at 2.13 Å
B ×4 at 0.6667 0.3333 0.6670; neighbours 6 Rh at 2.16–2.17 Å, 3 La at 3.27 Å
Rh ×6 at 0.5000 0.5000 0.8371; neighbours 4 B at 2.13–2.17 Å, 6 Rh at 2.77–2.86 Å, 2 La at 3.01 Å
Rh ×3 at 0.5000 0.5000 0.5000; neighbours 4 B at 2.16 Å, 6 Rh at 2.81–2.86 Å, 4 La at 3.34 Å
Volume 232.9 Å³ per formula unit, formation energy -1008 kJ/mol

### Mg149Dy
Space group P-6m2 (No. 187), 150 atoms in the conventional cell
Cell: a = 15.911 Å, c = 15.572 Å
Dy ×1 at 0.6667 0.3333 0.0000; neighbours 12 Mg at 3.22 Å
Mg ×3 at 0.2666 0.5332 0.0000; neighbours 12 Mg at 3.16–3.19 Å
Mg ×3 at 0.4659 0.5341 0.0000; neighbours 12 Mg at 3.16–3.21 Å
Mg ×6 at 0.6694 0.5376 0.0000; neighbours 11 Mg at 3.14–3.29 Å, 1 Dy at 3.23 Å
Mg ×6 at 0.6669 0.7336 0.0000; neighbours 12 Mg at 3.14–3.19 Å
Mg ×3 at 0.8681 0.7362 0.0000; neighbours 12 Mg at 3.15–3.20 Å
Mg ×3 at 0.8670 0.9335 0.0000; neighbours 12 Mg at 3.15–3.19 Å
Mg ×6 at 0.9304 0.4652 0.1648; neighbours 12 Mg at 3.15–3.22 Å
Mg ×2 at 0.3333 0.6667 0.1664; neighbours 12 Mg at 3.18 Å
Mg ×12 at 0.1325 0.4663 0.1666; neighbours 12 Mg at 3.17–3.21 Å
Mg ×6 at 0.7333 0.8667 0.1672; neighbours 12 Mg at 3.16–3.19 Å
Mg ×6 at 0.9338 0.8676 0.1674; neighbours 12 Mg at 3.16–3.18 Å
Mg ×12 at 0.9346 0.6688 0.1676; neighbours 12 Mg at 3.16–3.21 Å
Mg ×6 at 0.7343 0.4687 0.1688; neighbours 11 Mg at 3.15–3.23 Å, 1 Dy at 3.22 Å
Mg ×6 at 0.0665 0.5332 0.3331; neighbours 12 Mg at 3.18–3.22 Å
Mg ×6 at 0.2667 0.5335 0.3331; neighbours 12 Mg at 3.18 Å
Mg ×12 at 0.8671 0.3334 0.3334; neighbours 12 Mg at 3.15–3.19 Å
Mg ×12 at 0.0670 0.3335 0.3337; neighbours 12 Mg at 3.17–3.19 Å
Mg ×6 at 0.0667 0.9333 0.3338; neighbours 12 Mg at 3.17 Å
Mg ×6 at 0.8668 0.7337 0.3340; neighbours 12 Mg at 3.17–3.19 Å
Mg ×2 at 0.6667 0.3333 0.3346; neighbours 12 Mg at 3.17–3.19 Å
Mg ×3 at 0.9334 0.4667 0.5000; neighbours 12 Mg at 3.18 Å
Mg ×3 at 0.7335 0.4670 0.5000; neighbours 12 Mg at 3.17–3.19 Å
Mg ×6 at 0.1337 0.4672 0.5000; neighbours 12 Mg at 3.17–3.19 Å
Mg ×1 at 0.3333 0.6667 0.5000; neighbours 12 Mg at 3.18 Å
Mg ×6 at 0.7332 0.6667 0.5000; neighbours 12 Mg at 3.17 Å
Mg ×3 at 0.7331 0.8665 0.5000; neighbours 12 Mg at 3.17 Å
Mg ×3 at 0.9334 0.8668 0.5000; neighbours 12 Mg at 3.17–3.19 Å
Volume 3414.0 Å³ per formula unit, formation energy -3 kJ/mol

### Lu3Ru2Ge3
Space group Cmcm (No. 63), 32 atoms in the conventional cell
Cell: a = 4.181 Å, b = 10.547 Å, c = 13.594 Å
Lu ×8 at 0.0000 0.0770 0.3865; neighbours 7 Ge at 2.93–3.41 Å, 4 Ru at 3.03–3.09 Å, 7 Lu at 3.45–4.18 Å
Lu ×4 at 0.0000 0.3529 0.2500; neighbours 5 Ge at 2.87–3.24 Å, 4 Ru at 3.16 Å, 8 Lu at 3.45–4.18 Å
Ge ×8 at 0.0000 0.3863 0.4595; neighbours 3 Ru at 2.41–2.48 Å, 1 Ge at 2.64 Å, 6 Lu at 2.87–3.41 Å
Ge ×4 at 0.5000 0.1604 0.2500; neighbours 2 Ru at 2.63 Å, 7 Lu at 2.91–3.24 Å
Ru ×8 at 0.0000 0.2131 0.9169; neighbours 4 Ge at 2.41–2.63 Å, 6 Lu at 3.03–3.16 Å, 2 Ru at 3.17 Å
Volume 149.9 Å³ per formula unit, formation energy -648 kJ/mol

### SiC2O2
Space group Immm (No. 71), 20 atoms in the conventional cell
Cell: a = 2.826 Å, b = 6.927 Å, c = 12.971 Å
Si ×4 at 0.5000 0.0000 0.1175; neighbours 2 O at 1.89 Å
C ×4 at 0.0000 0.0000 0.4182; neighbours 1 O at 1.22 Å, 2 C at 1.46 Å
C ×4 at 0.0000 0.1442 0.5000; neighbours 1 O at 1.35 Å, 2 C at 1.46 Å
O ×4 at 0.5000 0.1611 0.0000; neighbours 1 C at 1.35 Å, 2 Si at 1.89 Å
O ×4 at 0.5000 0.5000 0.1759; neighbours 1 C at 1.22 Å
Volume 63.5 Å³ per formula unit, formation energy -102 kJ/mol